Mixtures of solids and their lowest-energy products at 0 K (computed)

RuSe2 + Rh2Se3: no products of lower energy found
GeBr2 + 2 Cs = Ge + 2 CsBr   -151 ± 2 kcal/mol